## Relaxed crystal structure (calculated, from a machine-learned potential, ±0.7 kcal/mol per atom)

Li2GeF6
Space group P321 (No. 150), 27 atoms in the conventional cell
Cell: a = 8.321 Å, c = 4.540 Å
Li ×3 at 0.7020 0.0000 0.0000; neighbours 6 F at 1.93–2.10 Å
Li ×3 at 0.6328 0.6328 0.5000; neighbours 6 F at 1.96–2.14 Å
Ge ×2 at 0.6667 0.3333 0.0099; neighbours 6 F at 1.79 Å
Ge ×1 at 0.0000 0.0000 0.5000; neighbours 6 F at 1.78 Å
F ×6 at 0.0966 0.2046 0.7212; neighbours 1 Ge at 1.78 Å, 2 Li at 1.93–2.14 Å
F ×6 at 0.4618 0.2238 0.7881; neighbours 1 Ge at 1.79 Å, 2 Li at 2.00–2.08 Å
F ×6 at 0.4210 0.5504 0.7674; neighbours 1 Ge at 1.79 Å, 2 Li at 1.96–2.10 Å
Volume 90.7 Å³ per formula unit, formation energy -621 kcal/mol